## Relaxed crystal structures (computed, ±0.05 eV/atom)

CsFe3P3O14
Space group C2/c (No. 15), 84 atoms in the conventional cell
Cell: a = 12.875 Å, b = 10.702 Å, c = 8.946 Å, β = 107.39 °
Cs ×4 at 0.0000 0.3692 0.7500; neighbours 14 O at 3.15–4.01 Å
Fe ×4 at 0.0000 0.7605 0.7500; neighbours 6 O at 1.64–2.01 Å
Fe ×8 at 0.3143 0.4258 0.9274; neighbours 5 O at 1.86–2.07 Å
P ×4 at 0.0000 0.0091 0.7500; neighbours 4 O at 1.51–1.56 Å
P ×8 at 0.8016 0.6402 0.8210; neighbours 4 O at 1.53–1.55 Å
O ×8 at 0.2696 0.5782 0.8281; neighbours 1 P at 1.53 Å, 1 Fe at 1.86 Å, 1 Cs at 4.01 Å
O ×8 at 0.2050 0.4327 0.0350; neighbours 1 P at 1.53 Å, 1 Fe at 1.93 Å, 1 Cs at 3.15 Å
O ×8 at 0.0676 0.0914 0.8806; neighbours 1 P at 1.51 Å, 1 Fe at 1.93 Å, 1 Cs at 3.22 Å
O ×8 at 0.9071 0.2395 0.0791; neighbours 1 Fe at 1.64 Å, 1 Cs at 3.76 Å
O ×8 at 0.2603 0.2742 0.8243; neighbours 1 P at 1.53 Å, 1 Fe at 1.89 Å, 1 Cs at 3.37 Å
O ×8 at 0.9305 0.9133 0.8102; neighbours 1 P at 1.56 Å, 2 Fe at 2.01–2.07 Å
O ×8 at 0.9232 0.6359 0.8296; neighbours 1 P at 1.55 Å, 1 Fe at 1.92 Å, 2 Cs at 3.17–3.59 Å
Volume 294.1 Å³ per formula unit, formation energy -1.963 eV/atom

---

CsNa2Mn3P4ClO14
Space group C2/c (No. 15), 100 atoms in the conventional cell
Cell: a = 21.077 Å, b = 5.250 Å, c = 13.842 Å, β = 119.34 °
Cs ×4 at 0.5000 0.0000 0.5000; neighbours 16 O at 3.16–4.06 Å, 2 Cl at 3.47 Å
Na ×8 at 0.2789 0.9750 0.3463; neighbours 6 O at 2.33–2.59 Å
Mn ×8 at 0.1571 0.5160 0.3449; neighbours 5 O at 2.09–2.21 Å, 1 Cl at 2.92 Å
Mn ×4 at 0.0000 0.9438 0.2500; neighbours 4 O at 2.02–2.29 Å, 2 Cl at 2.56–2.69 Å
P ×8 at 0.1579 0.0164 0.4929; neighbours 4 O at 1.51–1.61 Å
P ×8 at 0.3802 0.4959 0.3280; neighbours 4 O at 1.51–1.61 Å
Cl ×4 at 0.0000 0.4570 0.2500; neighbours 4 Mn at 2.56–2.92 Å, 2 Cs at 3.47 Å
O ×8 at 0.9579 0.9954 0.3516; neighbours 1 P at 1.51 Å, 1 Mn at 2.02 Å, 2 Cs at 3.16–3.20 Å
O ×8 at 0.6080 0.4608 0.5490; neighbours 2 P at 1.61 Å, 2 Cs at 3.16–3.48 Å
O ×8 at 0.1586 0.7433 0.2128; neighbours 1 P at 1.51 Å, 1 Mn at 2.20 Å, 2 Na at 2.33–2.59 Å, 1 Cs at 3.44 Å
O ×8 at 0.1179 0.8706 0.3839; neighbours 1 P at 1.53 Å, 2 Mn at 2.21–2.29 Å, 1 Cs at 4.06 Å
O ×8 at 0.1588 0.3018 0.4773; neighbours 1 P at 1.52 Å, 1 Mn at 2.14 Å, 1 Na at 2.43 Å, 1 Cs at 3.66 Å
O ×8 at 0.3343 0.7168 0.2572; neighbours 1 P at 1.52 Å, 1 Mn at 2.18 Å, 2 Na at 2.45–2.48 Å, 1 Cs at 3.77 Å
O ×8 at 0.2688 0.5950 0.4280; neighbours 1 P at 1.51 Å, 1 Mn at 2.09 Å, 1 Na at 2.35 Å
Volume 333.8 Å³ per formula unit, formation energy -2.521 eV/atom

---

TlCrO3
Space group Pnma (No. 62), 20 atoms in the conventional cell
Cell: a = 5.385 Å, b = 7.632 Å, c = 5.281 Å
Tl ×4 at 0.0478 0.2500 0.0143; neighbours 8 O at 2.20–2.73 Å
Cr ×4 at 0.0000 0.0000 0.5000; neighbours 6 O at 1.98–2.01 Å
O ×4 at 0.4494 0.2500 0.8918; neighbours 2 Cr at 2.01 Å, 2 Tl at 2.21–2.26 Å
O ×8 at 0.3012 0.0585 0.3037; neighbours 2 Cr at 1.98 Å, 3 Tl at 2.20–2.73 Å
Volume 54.3 Å³ per formula unit, formation energy -1.603 eV/atom

---

Hf6Zr4Ti3Ta8Nb6B54
Space group P1 (No. 1), 81 atoms in the conventional cell
Cell: a = 9.305 Å, b = 9.305 Å, c = 10.096 Å, α = 90.00 °, β = 89.99 °, γ = 60.00 °
Hf: neighbours 12 B at 2.43–2.49 Å, 0 to 2 Ti at 3.08–3.36 Å, 0 to 4 Nb at 3.08–3.36 Å, 0 to 2 Zr at 3.11–3.38 Å, 0 to 2 Hf at 3.12 Å, 2 to 4 Ta at 3.08–3.39 Å
Zr: neighbours 12 B at 2.44–2.50 Å, 1 to 5 Ta at 3.08–3.36 Å, 1 to 5 Nb at 3.08–3.36 Å, 1 to 2 Hf at 3.11–3.38 Å, 0 to 1 Zr at 3.12 Å, 0 to 2 Ti at 3.09–3.35 Å
Ta: neighbours 12 B at 2.42–2.50 Å, 0 to 2 Ti at 3.08–3.35 Å, 0 to 3 Nb at 3.07–3.40 Å, 1 to 3 Hf at 3.08–3.39 Å, 1 to 2 Zr at 3.08–3.36 Å, 0 to 3 Ta at 3.08–3.40 Å
Ti: neighbours 12 B at 2.42–2.46 Å, 2 to 3 Hf at 3.08–3.36 Å, 2 Ta at 3.08–3.35 Å, 0 to 1 Ti at 3.10 Å, 0 to 2 Zr at 3.09–3.35 Å, 1 to 4 Nb at 3.09–3.40 Å
Nb: neighbours 12 B at 2.44–2.49 Å, 0 to 5 Ta at 3.07–3.40 Å, 1 to 3 Nb at 3.08–3.36 Å, 1 to 3 Zr at 3.08–3.36 Å, 0 to 3 Hf at 3.08–3.36 Å, 0 to 2 Ti at 3.09–3.40 Å
B: neighbours 3 B at 1.76–1.83 Å, 0 to 3 Hf at 2.43–2.49 Å, 0 to 2 Ti at 2.42–2.46 Å, 0 to 4 Nb at 2.44–2.49 Å, 0 to 4 Ta at 2.42–2.50 Å, 0 to 3 Zr at 2.44–2.50 Å
Volume 757.0 Å³ per formula unit, formation energy -0.899 eV/atom